# Crystal structures (computed, ±0.05 eV/atom)

Sr2Zn5Si3
Space group P4mm (No. 99), 10 atoms in the conventional cell
Cell: a = 4.241 Å, c = 10.681 Å
Sr ×1 at 0.0000 0.0000 0.9942; neighbours 4 Si at 3.23 Å, 12 Zn at 3.26–3.50 Å, 4 Sr at 4.24 Å
Sr ×1 at 0.5000 0.5000 0.5038; neighbours 8 Si at 3.22–3.24 Å, 8 Zn at 3.36–3.40 Å, 4 Sr at 4.24 Å
Zn ×2 at 0.0000 0.5000 0.2550; neighbours 2 Si at 2.55 Å, 6 Zn at 2.60–3.00 Å, 4 Sr at 3.40–3.50 Å
Zn ×2 at 0.5000 0.0000 0.7473; neighbours 4 Si at 2.55 Å, 4 Zn at 3.00 Å, 4 Sr at 3.36–3.38 Å
Zn ×1 at 0.5000 0.5000 0.1135; neighbours 1 Si at 2.48 Å, 4 Zn at 2.60 Å, 4 Sr at 3.26 Å
Si ×1 at 0.0000 0.0000 0.6142; neighbours 1 Si at 2.41 Å, 4 Zn at 2.55 Å, 4 Sr at 3.22 Å
Si ×1 at 0.0000 0.0000 0.3884; neighbours 1 Si at 2.41 Å, 4 Zn at 2.55 Å, 4 Sr at 3.24 Å
Si ×1 at 0.5000 0.5000 0.8812; neighbours 5 Zn at 2.48–2.56 Å, 4 Sr at 3.23 Å
Volume 192.2 Å³ per formula unit, formation energy -0.325 eV/atom

SrZnSi
Space group P6_3/mmc (No. 194), 6 atoms in the conventional cell
Cell: a = 4.301 Å, c = 8.846 Å
Sr ×2 at 0.0000 0.0000 0.5000; neighbours 6 Zn at 3.33 Å, 6 Si at 3.33 Å, 8 Sr at 4.30–4.42 Å
Zn ×2 at 0.3333 0.6667 0.2500; neighbours 3 Si at 2.48 Å, 6 Sr at 3.33 Å
Si ×2 at 0.6667 0.3333 0.2500; neighbours 3 Zn at 2.48 Å, 6 Sr at 3.33 Å
Volume 70.9 Å³ per formula unit, formation energy -0.463 eV/atom

Ta5Si3
Space group I4/mcm (No. 140), 32 atoms in the conventional cell
Cell: a = 6.507 Å, c = 11.856 Å
Ta ×16 at 0.8356 0.6644 0.3498; neighbours 5 Si at 2.60–2.70 Å, 11 Ta at 2.84–3.56 Å
Ta ×4 at 0.0000 0.0000 0.5000; neighbours 6 Si at 2.55–2.96 Å, 8 Ta at 3.01 Å
Si ×8 at 0.1302 0.6302 0.5000; neighbours 1 Si at 2.40 Å, 8 Ta at 2.55–2.63 Å
Si ×4 at 0.5000 0.5000 0.2500; neighbours 10 Ta at 2.70–2.96 Å
Volume 125.5 Å³ per formula unit, formation energy -0.677 eV/atom